Crystal structure (computed, ±0.03 eV per atom)

### LaNb3Si3S3O24
Space group P1 (No. 1), 102 atoms in the conventional cell
Cell: a = 8.855 Å, b = 8.902 Å, c = 21.633 Å, α = 88.40 °, β = 88.71 °, γ = 60.74 °
La: neighbours 6 O at 2.20–2.58 Å
Nb: neighbours 6 O at 1.80–2.30 Å
Si: neighbours 4 O at 1.55–1.69 Å
S: neighbours 4 O at 1.43–1.54 Å
O: neighbours 0 to 1 S at 1.43–1.54 Å, 0 to 1 La at 2.20–2.58 Å, 0 to 1 Si at 1.55–1.69 Å, 0 to 1 Nb at 1.80–2.30 Å
Volume 495.7 Å³ per formula unit, formation energy -84.33 eV per formula unit